# Crystal structure (calculated, ±1.2 kcal/mol per atom)

### TmNi4Au
Space group F-43m (No. 216), 24 atoms in the conventional cell
Cell: a = 6.882 Å
Tm ×4 at 0.7500 0.2500 0.7500
Ni ×16 at 0.6257 0.6257 0.8743
Au ×4 at 0.5000 0.5000 0.5000
Volume 81.5 Å³ per formula unit, formation energy -56 kcal/mol
Same arrangement of atoms: ZrTiW4, ErCo4In, TmCu4Cd, Be4CuAl


# Crystal structures (±0.07 eV per atom)

NpAu2Si2
Space group I4/mmm (No. 139), 10 atoms in the conventional cell
Cell: a = 4.200 Å, c = 10.292 Å
Np ×2 at 0.5000 0.5000 0.5000
Si ×4 at 0.5000 0.5000 0.1115
Au ×4 at 0.5000 0.0000 0.2500
Volume 90.8 Å³ per formula unit, formation energy -1.98 eV per formula unit
Same arrangement of atoms: CaCu2P2, CaAg2Ge2, YbPd2Si2, HoCu2Si2

Au3O
Space group P2_1 (No. 4), 8 atoms in the conventional cell
Cell: a = 6.043 Å, b = 2.916 Å, c = 6.961 Å, β = 97.95 °
Au ×2 at 0.8821 0.2917 0.6401
Au ×2 at 0.3179 0.2716 0.0763
Au ×2 at 0.4034 0.3455 0.6398
O ×2 at 0.1577 0.5914 0.8221
Volume 60.7 Å³ per formula unit, formation energy 1.16 eV per formula unit

AuPO4
Space group C2/c (No. 15), 24 atoms in the conventional cell
Cell: a = 7.746 Å, b = 5.463 Å, c = 7.716 Å, β = 96.70 °
P ×4 at 0.0000 0.0770 0.2500
Au ×4 at 0.7500 0.2500 0.5000
O ×8 at 0.0215 0.2351 0.0883
O ×8 at 0.3328 0.4240 0.2163
Volume 81.1 Å³ per formula unit, formation energy -8.82 eV per formula unit